Crystal structures (computed, machine-learned potential, ±5 kJ/mol per atom)

Y2ZnHg
Space group Fm-3m (No. 225), 16 atoms in the conventional cell
Cell: a = 7.239 Å
Y ×8; neighbours 4 Hg at 3.13 Å, 4 Zn at 3.13 Å, 6 Y at 3.62 Å
Zn ×4; neighbours 8 Y at 3.13 Å
Hg ×4; neighbours 8 Y at 3.13 Å
Volume 94.9 Å³ per formula unit, formation energy -198 kJ/mol
Same arrangement of atoms: Ho2PdCu, Sr2TlPb, Pr2CdSn, LiSm2Ga

LiCuHo2Si4O12
Space group P-1 (No. 2), 20 atoms in the conventional cell
Cell: a = 4.952 Å, b = 7.113 Å, c = 7.909 Å, α = 63.32 °, β = 82.74 °, γ = 77.22 °
Li ×1; neighbours 6 O at 2.04–2.20 Å
Ho ×2; neighbours 6 O at 2.18–2.34 Å
Cu ×1; neighbours 4 O at 2.03–2.30 Å
Si ×2; neighbours 4 O at 1.61–1.65 Å
Si ×2; neighbours 4 O at 1.60–1.65 Å
O ×2; neighbours 1 Si at 1.62 Å, 1 Cu at 2.03 Å, 1 Li at 2.08 Å, 1 Ho at 2.25 Å
O ×2; neighbours 2 Si at 1.65 Å, 1 Li at 2.20 Å
O ×2; neighbours 1 Si at 1.61 Å, 2 Ho at 2.26–2.34 Å
O ×2; neighbours 1 Si at 1.60 Å, 1 Li at 2.04 Å, 1 Ho at 2.18 Å, 1 Cu at 2.30 Å
O ×2; neighbours 2 Si at 1.63 Å
O ×2; neighbours 1 Si at 1.61 Å, 2 Ho at 2.26–2.34 Å
Volume 242.6 Å³ per formula unit, formation energy -6020 kJ/mol

Cr2Fe3WP6O24
Space group P1 (No. 1), 36 atoms in the conventional cell
Cell: a = 8.399 Å, b = 8.416 Å, c = 8.573 Å, α = 118.63 °, β = 91.46 °, γ = 118.97 °
Cr ×1; neighbours 6 O at 2.09–2.46 Å
Cr ×1; neighbours 6 O at 2.09–2.32 Å
Fe ×1; neighbours 6 O at 1.92–2.16 Å
Fe ×1; neighbours 6 O at 1.90–2.12 Å
Fe ×1; neighbours 6 O at 1.90–2.12 Å
P ×1; neighbours 4 O at 1.50–1.57 Å
P ×1; neighbours 4 O at 1.50–1.57 Å
P ×1; neighbours 4 O at 1.49–1.59 Å
P ×1; neighbours 4 O at 1.50–1.60 Å
P ×1; neighbours 4 O at 1.50–1.59 Å
P ×1; neighbours 4 O at 1.50–1.58 Å
W ×1; neighbours 6 O at 1.89–2.04 Å
O ×1; neighbours 1 P at 1.50 Å, 1 Fe at 1.91 Å
O ×1; neighbours 1 P at 1.49 Å, 1 Fe at 1.93 Å
O ×1; neighbours 1 P at 1.50 Å, 1 Fe at 1.90 Å
O ×1; neighbours 1 P at 1.52 Å, 1 Fe at 2.00 Å, 1 Cr at 2.29 Å
O ×1; neighbours 1 P at 1.57 Å, 1 W at 1.91 Å
O ×1; neighbours 1 P at 1.53 Å, 1 Fe at 2.09 Å, 1 Cr at 2.09 Å
O ×1; neighbours 1 P at 1.53 Å, 1 Cr at 2.10 Å, 1 Fe at 2.12 Å
O ×1; neighbours 1 P at 1.53 Å, 1 Cr at 2.11 Å, 1 Fe at 2.16 Å
O ×1; neighbours 1 P at 1.50 Å, 1 Fe at 1.90 Å
O ×1; neighbours 1 P at 1.52 Å, 1 Fe at 2.01 Å, 1 Cr at 2.32 Å
O ×1; neighbours 1 P at 1.60 Å, 1 W at 2.02 Å, 1 Cr at 2.14 Å
O ×1; neighbours 1 P at 1.50 Å, 1 Fe at 1.90 Å
O ×1; neighbours 1 P at 1.57 Å, 1 W at 1.90 Å
O ×1; neighbours 1 P at 1.53 Å, 1 Fe at 2.08 Å, 1 Cr at 2.09 Å
O ×1; neighbours 1 P at 1.52 Å, 1 Fe at 1.98 Å, 1 Cr at 2.31 Å
O ×1; neighbours 1 P at 1.59 Å, 1 W at 1.89 Å
O ×1; neighbours 1 P at 1.53 Å, 1 Cr at 2.11 Å, 1 Fe at 2.12 Å
O ×1; neighbours 1 P at 1.59 Å, 1 W at 2.04 Å, 1 Cr at 2.17 Å
O ×1; neighbours 1 P at 1.53 Å, 1 Fe at 2.06 Å, 1 Cr at 2.10 Å
O ×1; neighbours 1 P at 1.50 Å, 1 Fe at 1.92 Å
O ×1; neighbours 1 P at 1.58 Å, 1 W at 1.94 Å, 1 Cr at 2.46 Å
O ×1; neighbours 1 P at 1.50 Å, 1 Fe at 1.92 Å
O ×1; neighbours 1 P at 1.50 Å, 1 Fe at 1.94 Å
O ×1; neighbours 1 P at 1.50 Å, 1 Fe at 1.93 Å
Volume 438.4 Å³ per formula unit, formation energy -7829 kJ/mol

Ni9O13
Space group Cm (No. 8), 44 atoms in the conventional cell
Cell: a = 9.671 Å, b = 2.809 Å, c = 15.795 Å, β = 100.89 °
Ni ×2; neighbours 6 O at 1.99–2.05 Å
Ni ×2; neighbours 6 O at 1.91–2.07 Å
Ni ×2; neighbours 6 O at 1.94–2.06 Å
Ni ×2; neighbours 6 O at 1.94–2.22 Å
Ni ×2; neighbours 6 O at 1.93–2.19 Å
Ni ×2; neighbours 5 O at 1.85–1.99 Å
Ni ×2; neighbours 6 O at 1.81–1.98 Å
Ni ×2; neighbours 6 O at 1.79–2.11 Å
Ni ×2; neighbours 6 O at 1.80–2.10 Å
O ×2; neighbours 5 Ni at 1.96–2.04 Å
O ×2; neighbours 2 Ni at 1.79–1.85 Å
O ×2; neighbours 2 Ni at 1.80 Å
O ×2; neighbours 5 Ni at 1.99–2.07 Å
O ×2; neighbours 5 Ni at 1.98–2.06 Å
O ×2; neighbours 3 Ni at 1.86–1.91 Å
O ×2; neighbours 3 Ni at 1.85–1.94 Å
O ×2; neighbours 3 Ni at 1.85–1.94 Å
O ×2; neighbours 3 Ni at 1.84–1.93 Å
O ×2; neighbours 5 Ni at 1.96–2.06 Å
O ×2; neighbours 5 Ni at 1.97–2.06 Å
O ×2; neighbours 6 Ni at 2.04–2.19 Å
O ×2; neighbours 6 Ni at 2.04–2.22 Å
Volume 210.7 Å³ per formula unit, formation energy -1790 kJ/mol